Polymorphs of CaH4P2O8 (computed, ±10 kJ/mol)

1) P1, 149.4 Å³ per formula unit, relative energy 0.0 kJ/mol; a = 5.537 Å, b = 7.526 Å, c = 8.206 Å, α = 109.6 °, β = 109.3 °, γ = 93.1 °
   Ca: 8 O at 2.35–2.83 Å
   P: 4 O at 1.50–1.59 Å
   H: 1 O at 0.98–1.03 Å
   O: 0 to 1 H at 0.98–1.03 Å, 1 P at 1.50–1.59 Å, 0 to 2 Ca at 2.35–2.83 Å

2) P1, 166.4 Å³ per formula unit, relative energy 76.3 kJ/mol; a = 5.426 Å, b = 8.220 Å, c = 8.373 Å, α = 65.4 °, β = 79.3 °, γ = 81.9 °
   Ca: 7 to 8 O at 2.29–3.09 Å
   P: 4 O at 1.48–1.61 Å
   H: 1 O at 0.97–1.01 Å
   O: 1 P at 1.48–1.61 Å, 0 to 3 Ca at 2.29–3.09 Å, 0 to 1 H at 0.97–1.01 Å

3) P1, 162.9 Å³ per formula unit, relative energy 36.3 kJ/mol; a = 5.433 Å, b = 8.092 Å, c = 8.219 Å, α = 89.2 °, β = 73.3 °, γ = 70.9 °
   Ca: 7 O at 2.27–2.61 Å
   P: 4 O at 1.48–1.60 Å
   H: 1 O at 0.98–1.00 Å
   O: 0 to 1 H at 0.98–1.00 Å, 1 P at 1.48–1.60 Å, 0 to 2 Ca at 2.27–2.61 Å